## Crystal structure (computed, machine-learned potential, ±1.2 kcal/mol per atom)

### HfZrCoRhSb2
Space group Cm (No. 8), 12 atoms in the conventional cell
Cell: a = 10.161 Å, b = 4.234 Å, c = 7.015 Å, β = 133.26 °
Hf ×2 at 0.7759 0.5000 0.6494
Zr ×2 at 0.7287 0.5000 0.1124
Co ×2 at 0.0810 0.5000 0.6420
Sb ×2 at 0.4021 0.5000 0.0386
Sb ×2 at 0.9261 0.0000 0.5422
Rh ×2 at 0.5863 0.0000 0.2653
Volume 109.9 Å³ per formula unit, formation energy -96 kcal/mol